Crystal structures (computed, ±0.05 eV/atom)

NbRu2Ge
Space group Fm-3m (No. 225), 16 atoms in the conventional cell
Cell: a = 6.137 Å
Nb ×4; neighbours 8 Ru at 2.66 Å, 6 Ge at 3.07 Å
Ge ×4; neighbours 8 Ru at 2.66 Å, 6 Nb at 3.07 Å
Ru ×8; neighbours 4 Nb at 2.66 Å, 4 Ge at 2.66 Å, 6 Ru at 3.07 Å
Volume 57.8 Å³ per formula unit, formation energy -0.339 eV/atom

Nb2GeSb2
Space group C2/m (No. 12), 10 atoms in the conventional cell
Cell: a = 4.935 Å, b = 3.659 Å, c = 11.622 Å, β = 95.33 °
Nb ×4; neighbours 4 Ge at 2.62–3.10 Å, 3 Sb at 2.88–2.95 Å, 7 Nb at 3.07–3.74 Å
Ge ×2; neighbours 8 Nb at 2.62–3.10 Å
Sb ×4; neighbours 3 Nb at 2.88–2.95 Å, 4 Sb at 3.07 Å
Volume 104.5 Å³ per formula unit, formation energy -0.151 eV/atom

NbGeSb
Space group P4/nmm (No. 129), 6 atoms in the conventional cell
Cell: a = 3.706 Å, c = 8.181 Å
Nb ×2; neighbours 4 Ge at 2.74 Å, 5 Sb at 2.86–3.00 Å, 4 Nb at 3.71 Å
Ge ×2; neighbours 4 Ge at 2.62 Å, 4 Nb at 2.74 Å
Sb ×2; neighbours 5 Nb at 2.86–3.00 Å, 4 Sb at 3.21 Å
Volume 56.2 Å³ per formula unit, formation energy -0.442 eV/atom

Sc2Nb3Ge4
Space group Pnma (No. 62), 36 atoms in the conventional cell
Cell: a = 6.771 Å, b = 13.201 Å, c = 6.937 Å
Sc ×8; neighbours 6 Ge at 2.59–2.77 Å, 7 Nb at 2.98–3.80 Å, 3 Sc at 3.31–3.58 Å
Nb ×4; neighbours 6 Ge at 2.58–2.92 Å, 4 Sc at 2.98–3.11 Å, 4 Nb at 3.22–3.34 Å
Nb ×8; neighbours 7 Ge at 2.71–3.02 Å, 5 Sc at 3.19–3.80 Å, 5 Nb at 3.22–3.52 Å
Ge ×8; neighbours 3 Sc at 2.59–2.72 Å, 5 Nb at 2.71–3.02 Å
Ge ×4; neighbours 1 Ge at 2.54 Å, 4 Nb at 2.61–2.92 Å, 4 Sc at 2.66–2.69 Å
Ge ×4; neighbours 1 Ge at 2.54 Å, 6 Nb at 2.58–2.92 Å, 2 Sc at 2.77 Å
Volume 155.0 Å³ per formula unit, formation energy -0.634 eV/atom

* * *

Crystal structure (±0.03 eV per atom)

Nb4GeSe8
Space group C2/m (No. 12), 26 atoms in the conventional cell
Cell: a = 27.037 Å, b = 3.470 Å, c = 5.984 Å, β = 102.60 °
Nb ×4 at 0.3660 0.5000 0.8753; neighbours 6 Se at 2.58–2.61 Å
Nb ×4 at 0.3653 0.0000 0.3542; neighbours 6 Se at 2.55–2.63 Å
Ge ×2 at 0.0000 0.5000 0.5000; neighbours 6 Se at 2.74–2.76 Å
Se ×4 at 0.4308 0.0000 0.0905; neighbours 3 Nb at 2.60–2.62 Å, 1 Ge at 2.74 Å
Se ×4 at 0.4280 0.5000 0.5964; neighbours 3 Nb at 2.61–2.63 Å, 2 Ge at 2.76 Å
Se ×4 at 0.1952 0.0000 0.5266; neighbours 3 Nb at 2.59–2.60 Å
Se ×4 at 0.1973 0.5000 0.0328; neighbours 3 Nb at 2.55–2.58 Å
Volume 273.9 Å³ per formula unit, formation energy -11.51 eV per formula unit